# Relaxed crystal structure (calculated, ±0.03 eV per atom)

Ca2HfTiO6
Space group Fm-3m (No. 225), 40 atoms in the conventional cell
Cell: a = 7.912 Å
Ca ×8 at 0.7500 0.2500 0.2500
Hf ×4 at 0.5000 0.0000 0.0000
Ti ×4 at 0.0000 0.0000 0.0000
O ×24 at 0.7569 0.5000 0.5000
Volume 123.8 Å³ per formula unit, formation energy -34.64 eV per formula unit
Same arrangement of atoms: Rb2NaInBr6, Rb2LiVCl6, K2NaCeCl6, Sr2BiNbO6